Crystal structure (calculated, machine-learned potential, ±0.7 kcal/mol per atom)

### K2Nb2O5
Space group Imma (No. 74), 36 atoms in the conventional cell
Cell: a = 5.704 Å, b = 15.869 Å, c = 5.677 Å
K ×8; neighbours 10 O at 2.71–2.95 Å
Nb ×4; neighbours 6 O at 2.01–2.05 Å
Nb ×4; neighbours 4 O at 1.92–1.94 Å
O ×8; neighbours 2 Nb at 2.01 Å, 4 K at 2.71–2.80 Å
O ×8; neighbours 2 Nb at 1.94–2.05 Å, 4 K at 2.73–2.95 Å
O ×4; neighbours 2 Nb at 1.92 Å, 4 K at 2.89 Å
Volume 128.5 Å³ per formula unit, formation energy -493 kcal/mol